Crystal structures (calculated, from a machine-learned potential, ±0.05 eV/atom)

### C2H2F6N2O6S3
Space group C2/c (No. 15), 84 atoms in the conventional cell
Cell: a = 9.015 Å, b = 5.509 Å, c = 20.689 Å, β = 95.31 °
H ×8 at 0.3170 0.2602 0.2977; neighbours 1 N at 1.02 Å
C ×8 at 0.5456 0.2240 0.4292; neighbours 3 F at 1.32 Å, 1 S at 1.84 Å
S ×8 at 0.5250 0.4137 0.3556; neighbours 2 O at 1.41 Å, 1 N at 1.64 Å, 1 C at 1.84 Å
S ×4 at 0.5000 0.0586 0.2500; neighbours 2 O at 1.41 Å, 2 N at 1.64 Å
N ×8 at 0.4300 0.2374 0.3031; neighbours 1 H at 1.02 Å, 2 S at 1.64 Å
O ×8 at 0.4302 0.6075 0.3697; neighbours 1 S at 1.41 Å
O ×8 at 0.1698 0.9443 0.3354; neighbours 1 S at 1.42 Å
O ×8 at 0.6254 0.9371 0.2806; neighbours 1 S at 1.41 Å
F ×8 at 0.4124 0.1611 0.4455; neighbours 1 C at 1.32 Å
F ×8 at 0.6145 0.3569 0.4760; neighbours 1 C at 1.32 Å
F ×8 at 0.6244 0.0282 0.4199; neighbours 1 C at 1.32 Å
Volume 255.8 Å³ per formula unit, formation energy −1.114 eV/atom

---

### CH3F2NOS
Space group P-1 (No. 2), 18 atoms in the conventional cell
Cell: a = 5.090 Å, b = 6.175 Å, c = 6.920 Å, α = 69.62 °, β = 80.41 °, γ = 81.53 °
H ×2 at 0.7489 0.5780 0.4745; neighbours 1 C at 1.09 Å
H ×2 at 0.6139 0.5022 0.7398; neighbours 1 C at 1.09 Å
H ×2 at 0.5238 0.7813 0.5636; neighbours 1 C at 1.09 Å
C ×2 at 0.6850 0.6432 0.6035; neighbours 3 H at 1.09 Å, 1 N at 1.47 Å
S ×2 at 0.9172 0.8381 0.7973; neighbours 1 O at 1.41 Å, 1 N at 1.46 Å, 2 F at 1.55 Å
N ×2 at 0.9203 0.7283 0.6410; neighbours 1 S at 1.46 Å, 1 C at 1.47 Å
O ×2 at 0.1558 0.9035 0.8291; neighbours 1 S at 1.41 Å
F ×2 at 0.7026 0.0480 0.7773; neighbours 1 S at 1.55 Å
F ×2 at 0.7799 0.6947 0.0142; neighbours 1 S at 1.56 Å
Volume 100.0 Å³ per formula unit, formation energy −0.642 eV/atom

---

### CH3F2NOS
Space group C2/c (No. 15), 72 atoms in the conventional cell
Cell: a = 11.503 Å, b = 6.994 Å, c = 10.026 Å, β = 98.73 °
H ×8 at 0.4354 0.0988 0.3388; neighbours 1 C at 1.08 Å
H ×8 at 0.3953 0.9303 0.4547; neighbours 1 C at 1.09 Å
H ×8 at 0.3523 0.8936 0.2787; neighbours 1 C at 1.09 Å
C ×8 at 0.3670 0.0004 0.3583; neighbours 3 H at 1.08 Å, 1 N at 1.47 Å
S ×8 at 0.1573 0.0444 0.4152; neighbours 1 O at 1.41 Å, 1 N at 1.46 Å, 2 F at 1.55 Å
N ×8 at 0.2600 0.1147 0.3610; neighbours 1 S at 1.46 Å, 1 C at 1.47 Å
O ×8 at 0.5589 0.6629 0.4183; neighbours 1 S at 1.41 Å
F ×8 at 0.1904 0.9523 0.5569; neighbours 1 S at 1.55 Å
F ×8 at 0.6102 0.3512 0.3502; neighbours 1 S at 1.56 Å
Volume 99.7 Å³ per formula unit, formation energy −0.643 eV/atom

---

### SmH10C6N3S6O17F18
Space group P2_1/c (No. 14), 244 atoms in the conventional cell
Cell: a = 12.858 Å, b = 18.379 Å, c = 17.482 Å, β = 132.59 °
Sm: neighbours 8 O at 2.37–2.45 Å
H: neighbours 1 O at 0.97 Å
C: neighbours 3 F at 1.32 Å, 1 S at 1.84 Å
S: neighbours 2 O at 1.42–1.45 Å, 1 N at 1.56–1.60 Å, 1 C at 1.84 Å
N: neighbours 2 S at 1.56–1.60 Å
O: neighbours 0 to 2 H at 0.97 Å, 0 to 1 Sm at 2.37–2.45 Å, 0 to 1 S at 1.42–1.45 Å
F: neighbours 1 C at 1.32 Å
Volume 760.4 Å³ per formula unit, formation energy −1.366 eV/atom